Relaxed crystal structures (computed, machine-learned potential, ±3 kJ/mol per atom)

Bi19O30
Space group P1 (No. 1), 98 atoms in the conventional cell
Cell: a = 8.801 Å, b = 14.473 Å, c = 14.475 Å, α = 60.10 °, β = 89.96 °, γ = 89.78 °
Bi: neighbours 4 to 6 O at 1.97–2.81 Å
O: neighbours 3 to 4 Bi at 1.97–2.81 Å
Volume 799.2 Å³ per formula unit, formation energy -5347 kJ/mol

---

Bi2O3
Space group I-43m (No. 217), 60 atoms in the conventional cell
Cell: a = 11.110 Å
Bi ×24 at 0.3542 0.8889 0.8889; neighbours 3 O at 2.06 Å
O ×12 at 0.5000 0.5000 0.7550; neighbours 2 Bi at 2.06 Å
O ×24 at 0.7279 0.7279 0.0683; neighbours 2 Bi at 2.06 Å
Volume 114.3 Å³ per formula unit, formation energy -442 kJ/mol

---

Bi2O3
Space group P1 (No. 1), 20 atoms in the conventional cell
Cell: a = 4.379 Å, b = 4.979 Å, c = 16.573 Å, α = 90.01 °, β = 92.46 °, γ = 98.70 °
Bi ×1 at 0.5160 0.3670 0.0877; neighbours 4 O at 2.06–2.38 Å
Bi ×1 at 0.9891 0.8707 0.9580; neighbours 4 O at 2.04–2.37 Å
Bi ×1 at 0.1285 0.0507 0.4523; neighbours 4 O at 2.09–2.76 Å
Bi ×1 at 0.3842 0.5899 0.5944; neighbours 5 O at 2.06–2.54 Å
Bi ×1 at 0.9901 0.9645 0.7137; neighbours 5 O at 2.08–2.65 Å
Bi ×1 at 0.5285 0.4924 0.3450; neighbours 5 O at 2.13–2.64 Å
Bi ×1 at 0.9049 0.9973 0.2079; neighbours 5 O at 2.08–2.84 Å
Bi ×1 at 0.3631 0.4940 0.8385; neighbours 5 O at 2.07–2.70 Å
O ×1 at 0.5195 0.3568 0.4674; neighbours 3 Bi at 2.12–2.54 Å
O ×1 at 0.4908 0.7970 0.9246; neighbours 3 Bi at 2.07–2.37 Å
O ×1 at 0.9673 0.7064 0.8344; neighbours 4 Bi at 2.16–2.70 Å
O ×1 at 0.5916 0.7727 0.1201; neighbours 2 Bi at 2.06–2.15 Å
O ×1 at 0.0583 0.2991 0.3494; neighbours 4 Bi at 2.14–2.79 Å
O ×1 at 0.2646 0.1798 0.6131; neighbours 3 Bi at 2.06–2.76 Å
O ×1 at 0.0506 0.2717 0.9273; neighbours 2 Bi at 2.04–2.23 Å
O ×1 at 0.0280 0.2813 0.1188; neighbours 3 Bi at 2.08–2.38 Å
O ×1 at 0.4279 0.8801 0.3800; neighbours 2 Bi at 2.09–2.13 Å
O ×1 at 0.8624 0.6338 0.6359; neighbours 3 Bi at 2.08–2.46 Å
O ×1 at 0.3952 0.7684 0.7210; neighbours 4 Bi at 2.15–2.65 Å
O ×1 at 0.5394 0.2262 0.2104; neighbours 4 Bi at 2.10–2.84 Å
Volume 89.2 Å³ per formula unit, formation energy -522 kJ/mol

---

Bi2O3
Space group P-42_1c (No. 114), 20 atoms in the conventional cell
Cell: a = 7.727 Å, c = 5.581 Å
Bi ×8 at 0.9764 0.2552 0.2630; neighbours 5 O at 2.09–2.71 Å
O ×4 at 0.0000 0.5000 0.1084; neighbours 4 Bi at 2.09–2.71 Å
O ×8 at 0.8163 0.2100 0.9640; neighbours 3 Bi at 2.11–2.39 Å
Volume 83.3 Å³ per formula unit, formation energy -566 kJ/mol

---

BiO
Space group Amm2 (No. 38), 4 atoms in the conventional cell
Cell: a = 3.451 Å, b = 3.250 Å, c = 6.556 Å
Bi ×2 at 0.5000 0.0000 0.9664; neighbours 2 O at 2.20 Å
O ×2 at 0.0000 0.0000 0.7590; neighbours 2 Bi at 2.20 Å
Volume 36.8 Å³ per formula unit, formation energy -125 kJ/mol

---

Bi2O5
Space group P2_1/c (No. 14), 56 atoms in the conventional cell
Cell: a = 10.286 Å, b = 5.185 Å, c = 14.705 Å, β = 97.38 °
Bi ×4 at 0.1762 0.6678 0.3981; neighbours 6 O at 2.01–2.19 Å
Bi ×4 at 0.6293 0.8366 0.5870; neighbours 7 O at 2.02–2.57 Å
Bi ×4 at 0.6379 0.4358 0.7996; neighbours 7 O at 2.01–2.58 Å
Bi ×4 at 0.1316 0.0661 0.2021; neighbours 7 O at 2.01–2.52 Å
O ×4 at 0.2187 0.3489 0.3106; neighbours 4 Bi at 2.17–2.58 Å
O ×4 at 0.5487 0.5084 0.9233; neighbours 3 Bi at 2.02–2.57 Å
O ×4 at 0.9974 0.0096 0.0840; neighbours 2 Bi at 2.01–2.09 Å
O ×4 at 0.7180 0.7802 0.8548; neighbours 2 Bi at 2.01–2.09 Å
O ×4 at 0.1936 0.7251 0.1427; neighbours 2 Bi at 2.01–2.11 Å
O ×4 at 0.6920 0.3510 0.1887; neighbours 4 Bi at 2.19–2.52 Å
O ×4 at 0.3446 0.5088 0.4740; neighbours 2 Bi at 2.04–2.10 Å
O ×4 at 0.5210 0.8450 0.1979; neighbours 3 Bi at 2.12–2.29 Å
O ×4 at 0.2127 0.4951 0.9672; neighbours 2 Bi at 2.03–2.07 Å
O ×4 at 0.9622 0.3553 0.2057; neighbours 3 Bi at 2.07–2.30 Å
Volume 97.2 Å³ per formula unit, formation energy -402 kJ/mol

---

Relaxed crystal structure (±0.7 kcal/mol per atom)

Bi2O3
Space group P1 (No. 1), 20 atoms in the conventional cell
Cell: a = 7.115 Å, b = 7.329 Å, c = 7.789 Å, α = 114.24 °, β = 107.84 °, γ = 92.89 °
Bi ×1 at 0.1426 0.9999 0.0241; neighbours 3 O at 2.15–2.57 Å
Bi ×1 at 0.8333 0.4609 0.9113; neighbours 4 O at 2.08–2.43 Å
Bi ×1 at 0.8997 0.4644 0.4837; neighbours 5 O at 2.09–2.90 Å
Bi ×1 at 0.4062 0.5168 0.0949; neighbours 5 O at 2.11–2.43 Å
Bi ×1 at 0.1756 0.0280 0.5694; neighbours 5 O at 2.14–2.44 Å
Bi ×1 at 0.7053 0.9806 0.0987; neighbours 4 O at 2.18–2.67 Å
Bi ×1 at 0.3966 0.5140 0.5594; neighbours 5 O at 2.08–2.83 Å
Bi ×1 at 0.6626 0.9482 0.5446; neighbours 6 O at 2.12–2.79 Å
O ×1 at 0.6640 0.6044 0.3579; neighbours 3 Bi at 2.11–2.34 Å
O ×1 at 0.2766 0.3282 0.2422; neighbours 3 Bi at 2.13–2.43 Å
O ×1 at 0.6067 0.2720 0.9872; neighbours 1 O at 1.47 Å, 3 Bi at 2.39–2.67 Å
O ×1 at 0.6389 0.2805 0.6161; neighbours 4 Bi at 2.08–2.90 Å
O ×1 at 0.4788 0.0728 0.8315; neighbours 1 O at 1.47 Å, 3 Bi at 2.37–2.79 Å
O ×1 at 0.9078 0.6502 0.7749; neighbours 3 Bi at 2.09–2.57 Å
O ×1 at 0.4001 0.8404 0.2809; neighbours 2 Bi at 2.12–2.23 Å
O ×1 at 0.1397 0.6795 0.5313; neighbours 3 Bi at 2.10–2.44 Å
O ×1 at 0.8529 0.9908 0.3931; neighbours 3 Bi at 2.14–2.22 Å
O ×1 at 0.2087 0.3564 0.6344; neighbours 3 Bi at 2.08–2.49 Å
O ×1 at 0.6202 0.6486 0.9735; neighbours 4 Bi at 2.13–2.83 Å
O ×1 at 0.0473 0.1074 0.7988; neighbours 3 Bi at 2.14–2.69 Å
Volume 86.3 Å³ per formula unit, formation energy -112 kcal/mol